# Crystal structures (computed, machine-learned potential, ±1.2 kcal/mol per atom)

### EuGa4
Space group I4/mmm (No. 139), 10 atoms in the conventional cell
Cell: a = 4.359 Å, c = 10.621 Å
Eu ×2 at 0.0000 0.0000 0.0000; neighbours 16 Ga at 3.32–3.44 Å, 4 Eu at 4.36 Å
Ga ×4 at 0.5000 0.5000 0.1157; neighbours 5 Ga at 2.46–2.60 Å, 4 Eu at 3.32 Å
Ga ×4 at 0.0000 0.5000 0.2500; neighbours 4 Ga at 2.60 Å, 4 Eu at 3.44 Å
Volume 100.9 Å³ per formula unit, formation energy -59 kcal/mol
Same arrangement of atoms: LaAl4, CaAl4, SrGa4, BaAl4

### SrTb2O4
Space group Pnma (No. 62), 28 atoms in the conventional cell
Cell: a = 10.025 Å, b = 3.435 Å, c = 11.934 Å
Sr ×4 at 0.7506 0.2500 0.8513; neighbours 8 O at 2.61–2.91 Å
Tb ×4 at 0.0748 0.7500 0.8880; neighbours 6 O at 2.22–2.37 Å
Tb ×4 at 0.4181 0.2500 0.8890; neighbours 6 O at 2.26–2.34 Å
O ×4 at 0.0725 0.7500 0.5789; neighbours 3 Tb at 2.27–2.34 Å, 2 Sr at 2.61 Å
O ×4 at 0.9907 0.7500 0.2160; neighbours 3 Tb at 2.22–2.26 Å, 2 Sr at 2.72–2.91 Å
O ×4 at 0.3706 0.7500 0.5176; neighbours 3 Tb at 2.34–2.37 Å, 2 Sr at 2.62 Å
O ×4 at 0.2144 0.2500 0.3205; neighbours 3 Tb at 2.26–2.32 Å, 2 Sr at 2.70 Å
Volume 102.7 Å³ per formula unit, formation energy -588 kcal/mol

### Na3CaInP2SO12
Space group Cc (No. 9), 80 atoms in the conventional cell
Cell: a = 15.353 Å, b = 9.193 Å, c = 9.155 Å, β = 125.63 °
Na ×4 at 0.8359 0.9306 0.8946; neighbours 7 O at 2.42–2.77 Å
Na ×4 at 0.1750 0.9331 0.6163; neighbours 8 O at 2.29–3.01 Å
Na ×4 at 0.2674 0.2263 0.5304; neighbours 6 O at 2.33–2.93 Å
Ca ×4 at 0.3986 0.2401 0.3526; neighbours 6 O at 2.21–2.40 Å
In ×4 at 0.5990 0.7498 0.6454; neighbours 6 O at 2.04–2.28 Å
P ×4 at 0.0030 0.0528 0.2597; neighbours 4 O at 1.52–1.56 Å
P ×4 at 0.8377 0.6025 0.9575; neighbours 4 O at 1.51–1.57 Å
S ×4 at 0.6527 0.0764 0.5268; neighbours 4 O at 1.44–1.49 Å
O ×4 at 0.4462 0.4582 0.3162; neighbours 1 P at 1.52 Å, 1 Ca at 2.23 Å, 2 Na at 2.42–2.95 Å
O ×4 at 0.5407 0.1034 0.4462; neighbours 1 S at 1.44 Å, 1 Ca at 2.21 Å
O ×4 at 0.3059 0.1329 0.0821; neighbours 1 P at 1.51 Å, 1 Ca at 2.24 Å, 1 Na at 2.29 Å
O ×4 at 0.5695 0.5441 0.7188; neighbours 1 P at 1.56 Å, 1 In at 2.14 Å, 2 Na at 2.51–3.01 Å
O ×4 at 0.4478 0.8286 0.5306; neighbours 1 P at 1.55 Å, 1 In at 2.04 Å, 1 Na at 2.77 Å
O ×4 at 0.6768 0.8917 0.8947; neighbours 1 S at 1.49 Å, 1 In at 2.27 Å, 1 Na at 2.47 Å
O ×4 at 0.9203 0.8590 0.5946; neighbours 1 P at 1.52 Å, 1 Ca at 2.31 Å, 2 Na at 2.40–2.45 Å
O ×4 at 0.3298 0.0594 0.4195; neighbours 1 P at 1.52 Å, 1 Ca at 2.24 Å, 2 Na at 2.33–2.38 Å
O ×4 at 0.2198 0.3357 0.1907; neighbours 1 S at 1.47 Å, 1 Ca at 2.40 Å, 3 Na at 2.55–2.93 Å
O ×4 at 0.0858 0.1501 0.4207; neighbours 1 P at 1.55 Å, 1 In at 2.15 Å, 2 Na at 2.45–2.49 Å
O ×4 at 0.6783 0.9208 0.5785; neighbours 1 S at 1.49 Å, 1 In at 2.28 Å, 2 Na at 2.44–2.47 Å
O ×4 at 0.7597 0.6828 0.7743; neighbours 1 P at 1.57 Å, 1 In at 2.11 Å, 3 Na at 2.34–2.62 Å
Volume 262.6 Å³ per formula unit, formation energy -1126 kcal/mol

### Sn2SbSe2I3
Space group Cmc2_1 (No. 36), 32 atoms in the conventional cell
Cell: a = 4.265 Å, b = 14.355 Å, c = 17.245 Å
Sn ×4 at 0.0000 0.0867 0.4956; neighbours 3 Se at 2.71–2.97 Å, 2 I at 3.10 Å
Sn ×4 at 0.5000 0.3366 0.5235; neighbours 3 Se at 2.74–2.77 Å, 5 I at 3.77–3.81 Å
Sb ×4 at 0.5000 0.2776 0.2844; neighbours 1 Se at 2.57 Å, 4 I at 3.01–3.11 Å
Se ×4 at 0.5000 0.1954 0.4167; neighbours 1 Sb at 2.57 Å, 3 Sn at 2.74–2.97 Å
Se ×4 at 0.0000 0.2401 0.5870; neighbours 3 Sn at 2.71–2.77 Å
I ×4 at 0.0000 0.4132 0.3521; neighbours 2 Sb at 3.11 Å, 2 Sn at 3.81 Å
I ×4 at 0.5000 0.0260 0.6155; neighbours 4 Sn at 3.10–3.80 Å
I ×4 at 0.0000 0.1392 0.2413; neighbours 2 Sb at 3.01 Å, 1 Sn at 3.77 Å
Volume 263.9 Å³ per formula unit, formation energy -70 kcal/mol

# Crystal structure (±0.03 eV/atom)

### Ba2MgCrMoO6
Space group Imm2 (No. 44), 22 atoms in the conventional cell
Cell: a = 5.597 Å, b = 5.706 Å, c = 9.839 Å
Ba ×2 at 0.5000 0.5000 0.3038; neighbours 12 O at 2.80–3.56 Å
Ba ×2 at 0.0000 0.0000 0.1896; neighbours 12 O at 2.77–3.63 Å
Mg ×2 at 0.5000 0.5000 0.0007; neighbours 4 O at 1.95 Å
Cr ×2 at 0.5000 0.0000 0.4612; neighbours 5 O at 1.95 Å
Mo ×2 at 0.0000 0.5000 0.4903; neighbours 6 O at 1.99–2.69 Å
O ×8 at 0.7538 0.2660 0.0005; neighbours 1 Mg at 1.95 Å, 1 Cr at 1.96 Å, 1 Mo at 2.08 Å, 4 Ba at 2.77–3.63 Å
O ×2 at 0.0000 0.5000 0.2886; neighbours 1 Mo at 1.99 Å, 4 Ba at 2.80–3.01 Å
O ×2 at 0.5000 0.0000 0.2635; neighbours 1 Cr at 1.95 Å, 1 Mo at 2.69 Å, 4 Ba at 2.88 Å
Volume 157.1 Å³ per formula unit, formation energy -2.330 eV/atom